# Relaxed crystal structures (calculated, machine-learned potential, ±0.05 eV/atom)

### YbFe4P12
Space group Im-3 (No. 204), 34 atoms in the conventional cell
Cell: a = 7.756 Å
Yb ×2 at 0.0000 0.0000 0.0000; neighbours 12 P at 2.97 Å, 8 Fe at 3.36 Å
Fe ×8 at 0.7500 0.2500 0.7500; neighbours 6 P at 2.24 Å, 2 Yb at 3.36 Å
P ×24 at 0.5000 0.8525 0.3515; neighbours 2 Fe at 2.24 Å, 2 P at 2.29–2.30 Å, 1 Yb at 2.97 Å
Volume 233.3 Å³ per formula unit, formation energy -0.544 eV/atom

---

### CuZr2S4
Space group Fd-3m (No. 227), 56 atoms in the conventional cell, origin choice 2
Cell: a = 10.369 Å
Zr ×16 at 0.7500 0.2500 0.5000; neighbours 6 S at 2.57 Å
Cu ×8 at 0.6250 0.6250 0.6250; neighbours 4 S at 2.28 Å
S ×32 at 0.4978 0.7522 0.4978; neighbours 1 Cu at 2.28 Å, 3 Zr at 2.57 Å
Volume 139.3 Å³ per formula unit, formation energy -1.518 eV/atom